## Crystal structure (computed, ±0.03 eV/atom)

SrLaFeO4
Space group Cmcm (No. 63), 28 atoms in the conventional cell
Cell: a = 5.451 Å, b = 12.623 Å, c = 5.451 Å
Sr ×4 at 0.5000 0.3937 0.2500; neighbours 9 O at 2.42–2.75 Å
La ×4 at 0.0000 0.3891 0.7500; neighbours 9 O at 2.35–2.76 Å
Fe ×4 at 0.0000 0.2450 0.2500; neighbours 6 O at 1.93–2.27 Å
O ×4 at 0.5000 0.0751 0.7500; neighbours 1 Fe at 2.27 Å, 3 La at 2.35–2.76 Å, 2 Sr at 2.75 Å
O ×4 at 0.0000 0.0855 0.2500; neighbours 1 Fe at 2.01 Å, 3 Sr at 2.42–2.74 Å, 2 La at 2.74 Å
O ×8 at 0.7500 0.2500 0.5000; neighbours 2 Fe at 1.93 Å, 2 La at 2.61 Å, 2 Sr at 2.65 Å
Volume 93.8 Å³ per formula unit, formation energy -2.916 eV/atom

## Crystal structure (±3 kJ/mol per atom)

SrCo2La3Ti2O12
Space group P1 (No. 1), 20 atoms in the conventional cell
Cell: a = 5.453 Å, b = 5.512 Å, c = 7.773 Å, α = 90.17 °, β = 90.53 °, γ = 90.08 °
Sr ×1 at 0.4861 0.5052 0.0005; neighbours 12 O at 2.48–3.19 Å
La ×1 at 0.9849 0.0003 0.0036; neighbours 12 O at 2.41–3.22 Å
La ×1 at 0.5206 0.4939 0.5016; neighbours 12 O at 2.39–3.23 Å
La ×1 at 0.0164 0.9991 0.5004; neighbours 12 O at 2.41–3.11 Å
Ti ×1 at 0.5000 0.9997 0.7573; neighbours 6 O at 1.89–2.08 Å
Ti ×1 at 0.0027 0.5033 0.2473; neighbours 6 O at 1.87–2.01 Å
Co ×1 at 0.0010 0.5002 0.7513; neighbours 6 O at 2.04–2.06 Å
Co ×1 at 0.5002 0.9992 0.2507; neighbours 6 O at 1.92–1.95 Å
O ×1 at 0.7059 0.7250 0.7708; neighbours 1 Ti at 1.89 Å, 1 Co at 2.04 Å, 1 Sr at 2.48 Å, 3 La at 2.64–3.11 Å
O ×1 at 0.2937 0.2780 0.7129; neighbours 1 Ti at 1.93 Å, 1 Co at 2.04 Å, 3 La at 2.39–3.22 Å, 1 Sr at 2.76 Å
O ×1 at 0.7459 0.7508 0.2224; neighbours 1 Co at 1.93 Å, 1 Ti at 1.96 Å, 3 La at 2.56–2.94 Å, 1 Sr at 2.60 Å
O ×1 at 0.2577 0.2506 0.2837; neighbours 1 Co at 1.93 Å, 1 Ti at 1.99 Å, 3 La at 2.56–2.96 Å, 1 Sr at 2.90 Å
O ×1 at 0.2097 0.8065 0.7762; neighbours 1 Ti at 1.91 Å, 1 Co at 2.04 Å, 3 La at 2.41–3.23 Å, 1 Sr at 2.84 Å
O ×1 at 0.7801 0.2044 0.7177; neighbours 1 Ti at 1.93 Å, 1 Co at 2.04 Å, 3 La at 2.41–2.72 Å, 1 Sr at 3.19 Å
O ×1 at 0.2424 0.7623 0.2197; neighbours 1 Co at 1.93 Å, 1 Ti at 1.95 Å, 3 La at 2.55–3.04 Å, 1 Sr at 2.59 Å
O ×1 at 0.7548 0.2389 0.2868; neighbours 1 Co at 1.93 Å, 1 Ti at 2.01 Å, 3 La at 2.53–2.86 Å, 1 Sr at 3.04 Å
O ×1 at 0.9993 0.4374 0.0106; neighbours 1 Ti at 1.87 Å, 1 Co at 2.05 Å, 2 La at 2.41–3.10 Å, 2 Sr at 2.68–2.82 Å
O ×1 at 0.5089 0.0531 0.0034; neighbours 1 Ti at 1.93 Å, 1 Co at 1.95 Å, 2 Sr at 2.50–3.02 Å, 2 La at 2.61–2.87 Å
O ×1 at 0.9987 0.5570 0.4898; neighbours 1 Ti at 1.91 Å, 1 Co at 2.06 Å, 4 La at 2.44–3.08 Å
O ×1 at 0.4911 0.9350 0.4933; neighbours 1 Co at 1.92 Å, 1 Ti at 2.08 Å, 4 La at 2.44–3.08 Å
Volume 233.6 Å³ per formula unit, formation energy -6014 kJ/mol

## Sr2MgLa2Ti3O12 polymorphs (±3 kcal/mol)

a) Pc, 238.3 Å³ per formula unit, relative energy 2.9 kcal/mol; a = 15.559 Å, b = 5.533 Å, c = 5.536 Å, β = 90.2 °
   Sr: 12 O at 2.53–3.06 Å
   La: 12 O at 2.30–3.24 Å
   Mg: 6 O at 2.00–2.07 Å
   Ti: 6 O at 1.87–2.08 Å
   O: 0 to 2 Ti at 1.87–2.08 Å, 0 to 4 Sr at 2.53–3.06 Å, 0 to 2 Mg at 2.00–2.07 Å, 0 to 4 La at 2.30–3.24 Å
b) P1, 237.9 Å³ per formula unit, relative energy 0.0 kcal/mol; a = 5.517 Å, b = 5.536 Å, c = 7.787 Å, α = 90.0 °, β = 90.1 °, γ = 90.0 °
   Sr: 12 O at 2.49–3.09 Å
   La: 12 O at 2.42–3.23 Å
   Mg: 6 O at 2.02–2.06 Å
   Ti: 6 O at 1.88–2.06 Å
   O: 1 to 2 Ti at 1.88–2.06 Å, 0 to 1 Mg at 2.02–2.06 Å, 2 La at 2.42–3.23 Å, 2 Sr at 2.49–3.09 Å

## KSrLaMnO6 polymorphs (±7 meV/atom)

A) P1, 142.5 Å³ per formula unit, energy above the lowest 3 meV/atom; a = 5.797 Å, b = 5.833 Å, c = 5.854 Å, α = 60.5 °, β = 61.2 °, γ = 60.6 °
   K: 12 O at 2.78–3.13 Å
   Sr: 11 O at 2.53–3.38 Å
   La: 6 O at 2.29–2.39 Å
   Mn: 6 O at 1.75–1.94 Å
   O: 1 Mn at 1.75–1.94 Å, 1 La at 2.29–2.39 Å, 1 to 2 Sr at 2.53–3.38 Å, 2 K at 2.78–3.13 Å

B) P1, 143.4 Å³ per formula unit, energy above the lowest 0 meV/atom; a = 8.192 Å, b = 8.264 Å, c = 8.475 Å, α = 89.5 °, β = 89.7 °, γ = 88.4 °
   K: 10 to 12 O at 2.68–3.53 Å
   Sr: 10 to 11 O at 2.51–3.31 Å
   La: 6 O at 2.25–2.45 Å
   Mn: 6 O at 1.71–2.10 Å
   O: 1 Mn at 1.71–2.10 Å, 1 La at 2.25–2.45 Å, 1 to 2 K at 2.68–3.53 Å, 1 to 2 Sr at 2.51–3.31 Å

## Crystal structures (±3 kJ/mol per atom)

SrCu4La7Sn4O24
Space group P1 (No. 1), 40 atoms in the conventional cell
Cell: a = 7.754 Å, b = 7.768 Å, c = 8.473 Å, α = 88.22 °, β = 89.77 °, γ = 89.92 °
Sr ×1 at 0.5019 0.2791 0.2355
La ×1 at 0.5000 0.2845 0.7914
La ×1 at 0.4996 0.7680 0.8011
La ×1 at 0.5006 0.7904 0.2459
La ×1 at 0.9986 0.2087 0.7533
La ×1 at 0.0007 0.2299 0.1989
La ×1 at 0.0000 0.7193 0.2137
La ×1 at 0.9978 0.7179 0.7629
Cu ×1 at 0.2503 0.0005 0.9998
Cu ×1 at 0.2509 0.4996 0.0032
Cu ×1 at 0.7490 0.0011 0.0013
Cu ×1 at 0.7488 0.4996 0.0035
Sn ×1 at 0.2511 0.4983 0.4987
Sn ×1 at 0.2502 0.0008 0.4985
Sn ×1 at 0.7497 0.0007 0.4986
Sn ×1 at 0.7491 0.4984 0.4988
O ×1 at 0.2813 0.7599 0.0376
O ×1 at 0.2955 0.2481 0.5721
O ×1 at 0.2915 0.0449 0.2678
O ×1 at 0.2968 0.5524 0.7301
O ×1 at 0.4911 0.0276 0.9689
O ×1 at 0.5003 0.5331 0.4225
O ×1 at 0.4974 0.4827 0.0082
O ×1 at 0.5006 0.9218 0.5338
O ×1 at 0.7013 0.5526 0.7283
O ×1 at 0.7127 0.0409 0.2643
O ×1 at 0.7026 0.2477 0.5699
O ×1 at 0.7223 0.7532 0.0367
O ×1 at 0.7794 0.2478 0.9616
O ×1 at 0.8028 0.7511 0.4387
O ×1 at 0.7944 0.9503 0.7330
O ×1 at 0.8063 0.4518 0.2714
O ×1 at 0.9993 0.0815 0.4671
O ×1 at 1.0000 0.4703 0.5809
O ×1 at 0.0026 0.5254 0.9860
O ×1 at 0.0088 0.9696 0.0224
O ×1 at 0.1963 0.4521 0.2693
O ×1 at 0.2007 0.9466 0.7288
O ×1 at 0.2004 0.7505 0.4351
O ×1 at 0.2172 0.2410 0.9604
Volume 510.1 Å³ per formula unit, formation energy -10125 kJ/mol

SrCu2La2O6
Space group I4/mmm (No. 139), 22 atoms in the conventional cell
Cell: a = 3.837 Å, c = 19.748 Å
Sr ×2 at 0.0000 0.0000 0.0000
La ×4 at 0.0000 0.0000 0.8236
Cu ×4 at 0.0000 0.0000 0.5894
O ×8 at 0.5000 0.0000 0.9120
O ×4 at 0.0000 0.0000 0.7055
Volume 145.4 Å³ per formula unit, formation energy -2734 kJ/mol

Sr3Cu4LaO8
Space group Pmc2_1 (No. 26), 32 atoms in the conventional cell
Cell: a = 3.633 Å, b = 10.932 Å, c = 11.060 Å
Sr ×2 at 0.5000 0.7203 0.2591
Sr ×2 at 0.5000 0.9895 0.4681
Sr ×2 at 0.5000 0.5046 0.5287
La ×2 at 0.5000 0.7838 0.7359
Cu ×2 at 0.0000 0.5333 0.7834
Cu ×2 at 0.0000 0.9667 0.2208
Cu ×2 at 0.0000 0.7472 0.4964
Cu ×2 at 0.0000 0.2518 0.4992
O ×2 at 0.0000 0.3639 0.6179
O ×2 at 0.0000 0.1425 0.3756
O ×2 at 0.5000 0.5713 0.8095
O ×2 at 0.5000 0.9615 0.2014
O ×2 at 0.0000 0.8852 0.6040
O ×2 at 0.0000 0.6066 0.3964
O ×2 at 0.0000 0.8546 0.3611
O ×2 at 0.0000 0.6506 0.6426
Volume 219.6 Å³ per formula unit, formation energy -3267 kJ/mol

SrCuLaO4
Space group I4mm (No. 107), 14 atoms in the conventional cell
Cell: a = 3.820 Å, c = 12.432 Å
Sr ×2 at 0.0000 0.0000 0.3607
La ×2 at 0.5000 0.5000 0.1396
Cu ×2 at 0.5000 0.5000 0.4968
O ×4 at 0.5000 0.0000 0.0048
O ×2 at 0.0000 0.0000 0.1636
O ×2 at 0.5000 0.5000 0.3296
Volume 90.7 Å³ per formula unit, formation energy -1681 kJ/mol

SrCu2La3O8
Space group Amm2 (No. 38), 28 atoms in the conventional cell
Cell: a = 5.291 Å, b = 5.286 Å, c = 13.118 Å
Sr ×2 at 0.0000 0.0000 0.3582
La ×2 at 0.5000 0.5000 0.3609
La ×2 at 0.5000 0.0000 0.1415
La ×2 at 0.0000 0.5000 0.1397
Cu ×2 at 0.5000 0.0000 0.4962
Cu ×2 at 0.0000 0.5000 0.4993
O ×8 at 0.2550 0.2504 0.0030
O ×2 at 0.5000 0.5000 0.1824
O ×2 at 0.0000 0.0000 0.1690
O ×2 at 0.0000 0.5000 0.3214
O ×2 at 0.5000 0.0000 0.3192
Volume 183.5 Å³ per formula unit, formation energy -3649 kJ/mol

SrCu4La3O10
Space group Pm (No. 6), 18 atoms in the conventional cell
Cell: a = 5.471 Å, b = 3.842 Å, c = 10.483 Å, β = 90.22 °
Sr ×1 at 0.1958 0.5000 0.8606
La ×1 at 0.8115 0.5000 0.1380
La ×1 at 0.6874 0.5000 0.6454
La ×1 at 0.3131 0.5000 0.3592
Cu ×1 at 0.2120 0.0000 0.6069
Cu ×1 at 0.7896 0.0000 0.3952
Cu ×1 at 0.7148 0.0000 0.8915
Cu ×1 at 0.2862 0.0000 0.1063
O ×1 at 0.2126 0.5000 0.5982
O ×1 at 0.7822 0.5000 0.3962
O ×1 at 0.7082 0.5000 0.8975
O ×1 at 0.2833 0.5000 0.1107
O ×1 at 0.4964 0.0000 0.4987
O ×1 at 0.9846 0.0000 0.0077
O ×1 at 0.4566 0.0000 0.7761
O ×1 at 0.5638 0.0000 0.2135
O ×1 at 0.9360 0.0000 0.7089
O ×1 at 0.0661 0.0000 0.2894
Volume 220.3 Å³ per formula unit, formation energy -3987 kJ/mol

## NaLiLa2Ti4O12 polymorphs (±3 kcal/mol)

A) P4/mmm, 231.2 Å³ per formula unit, energy above the lowest 5.0 kcal/mol
   Na: 12 O at 2.63–2.84 Å
   Li: 4 O at 1.97 Å
   La: 12 O at 2.63–2.74 Å
   Ti: 6 O at 1.93–1.95 Å
   O: 2 Ti at 1.93–1.95 Å, 2 La at 2.63–2.74 Å, 0 to 2 Na at 2.63–2.84 Å, 0 to 1 Li at 1.97 Å
B) P1, 228.7 Å³ per formula unit, energy above the lowest 0.0 kcal/mol
   Na: 9 O at 2.30–3.04 Å
   Li: 5 O at 2.08–2.48 Å
   La: 12 O at 2.44–3.36 Å
   Ti: 6 O at 1.83–2.17 Å
   O: 2 Ti at 1.83–2.17 Å, 0 to 1 Li at 2.08–2.48 Å, 0 to 2 Na at 2.30–3.04 Å, 2 La at 2.44–3.36 Å